## Crystal structures (computed, from a machine-learned potential, ±5 kJ/mol per atom)

Zr3Ag
Space group Pm-3m (No. 221), 4 atoms in the conventional cell
Cell: a = 4.375 Å
Zr ×3 at 0.5000 0.5000 0.0000
Ag ×1 at 0.0000 0.0000 0.0000
Volume 83.8 Å³ per formula unit, formation energy 28 kJ/mol
Same arrangement of atoms: V3Cd, Mg3Hg, Pm3Er, NaMg3

Zr2Ag
Space group I4/mmm (No. 139), 6 atoms in the conventional cell
Cell: a = 3.247 Å, c = 11.902 Å
Zr ×4 at 0.5000 0.5000 0.1623
Ag ×2 at 0.5000 0.5000 0.5000
Volume 62.8 Å³ per formula unit, formation energy -27 kJ/mol
Same arrangement of atoms: Zr2Au, Hf2Au, Mn2Au

ZrAg
Space group P4/nmm (No. 129), 4 atoms in the conventional cell, origin choice 2
Cell: a = 3.449 Å, c = 6.583 Å
Zr ×2 at 0.7500 0.7500 0.1444
Ag ×2 at 0.7500 0.7500 0.6110
Volume 39.1 Å³ per formula unit, formation energy -23 kJ/mol
Same arrangement of atoms: TiCu, HfAg, TiAu, TaPd

Al
Space group P1 (No. 1), 100 atoms in the conventional cell
Cell: a = 11.703 Å, b = 12.086 Å, c = 12.162 Å, α = 86.99 °, β = 88.93 °, γ = 86.12 °
Al: neighbours 7 to 12 Al at 2.58–3.02 Å
Volume 17.1 Å³ per formula unit, formation energy 9 kJ/mol

Al
Space group Fm-3m (No. 225), 4 atoms in the conventional cell
Cell: a = 4.017 Å
Al ×4 at 0.0000 0.0000 0.0000
Volume 16.2 Å³ per formula unit, formation energy 0 kJ/mol
Same arrangement of atoms: In, Ti, K, Pr

Al
Space group P6_3/mmc (No. 194), 4 atoms in the conventional cell
Cell: a = 2.841 Å, c = 9.328 Å
Al ×2 at 0.0000 0.0000 0.0000
Al ×2 at 0.3333 0.6667 0.2500
Volume 16.3 Å³ per formula unit, formation energy 1 kJ/mol
Same arrangement of atoms: Y, Tm, La, Pb

AlAs
Space group P4/mmm (No. 123), 2 atoms in the conventional cell
Cell: a = 2.708 Å, c = 5.264 Å
Al ×1 at 0.5000 0.5000 0.5000
As ×1 at 0.5000 0.5000 0.0000
Volume 38.6 Å³ per formula unit, formation energy 25 kJ/mol
Same arrangement of atoms: GaAs

AlAs
Space group P6_3mc (No. 186), 4 atoms in the conventional cell
Cell: a = 3.989 Å, c = 6.557 Å
Al ×2 at 0.3333 0.6667 0.0008
As ×2 at 0.3333 0.6667 0.3752
Volume 45.2 Å³ per formula unit, formation energy -123 kJ/mol
Same arrangement of atoms: AgH, LiBr, LiF, CuI